## Fe3Si polymorphs (computed, ±7 meV/atom)

A) Fm-3m, 44.1 Å³ per formula unit, relative energy 0 meV/atom; a = 5.609 Å
   Fe (0.750, 0.250, 0.250): 4 Si at 2.43 Å, 10 Fe at 2.43–2.80 Å
   Fe (0.500, 0.000, 0.000): 8 Fe at 2.43 Å, 6 Si at 2.80 Å
   Si (0.000, 0.500, 0.500): 14 Fe at 2.43–2.80 Å
B) P4/mmm, 44.3 Å³ per formula unit, relative energy 91 meV/atom; a = 2.856 Å, c = 5.434 Å
   Fe (0.500, 0.500, 0.758): 4 Si at 2.41 Å, 10 Fe at 2.46–2.86 Å
   Fe (0.000, 0.000, 0.500): 12 Fe at 2.46–2.86 Å, 2 Si at 2.72 Å
   Si (0.000, 0.000, 0.000): 10 Fe at 2.41–2.72 Å

* * *

## Fe3SiN4 polymorphs (±1.2 kcal/mol)

a) Pnma, 88.8 Å³ per formula unit, energy above the lowest 0.0 kcal/mol; a = 10.862 Å, b = 6.324 Å, c = 5.171 Å
   Fe (0.665, 0.006, 0.821): 4 N at 1.96–2.01 Å, 1 Fe at 2.67 Å
   Fe (0.420, 0.250, 0.812): 4 N at 1.96–2.04 Å, 2 Fe at 2.67 Å
   Si (0.586, 0.250, 0.320): 4 N at 1.74 Å
   N (0.585, 0.250, 0.657): 1 Si at 1.75 Å, 3 Fe at 1.96 Å
   N (0.436, 0.250, 0.205): 1 Si at 1.74 Å, 3 Fe at 1.96–2.04 Å
   N (0.664, 0.027, 0.208): 1 Si at 1.74 Å, 3 Fe at 1.96–2.01 Å
b) Pmn2_1, 96.1 Å³ per formula unit, energy above the lowest 17.3 kcal/mol; a = 6.422 Å, b = 5.398 Å, c = 5.546 Å
   Fe (0.242, 0.158, 0.312): 4 N at 1.91–2.08 Å, 1 Fe at 2.64 Å
   Fe (0.000, 0.343, 0.972): 4 N at 1.90–2.03 Å, 2 Fe at 2.64 Å
   Si (0.500, 0.339, 0.979): 4 N at 1.72–1.77 Å
   N (0.229, 0.828, 0.438): 1 Si at 1.74 Å, 3 Fe at 1.91–2.08 Å
   N (0.000, 0.379, 0.336): 1 Si at 1.72 Å, 3 Fe at 1.96–2.03 Å
   N (0.000, 0.647, 0.799): 1 Si at 1.77 Å, 3 Fe at 1.90–1.97 Å

* * *

## Fe3Sn polymorphs (±3 kJ/mol)

1) P6_3/mmc, 55.1 Å³ per formula unit, energy above the lowest 0.0 kJ/mol; a = 5.420 Å, c = 4.333 Å
   Fe (0.154, 0.307, 0.250): 8 Fe at 2.50–2.92 Å, 4 Sn at 2.71–2.75 Å
   Sn (0.667, 0.333, 0.250): 12 Fe at 2.71–2.75 Å
2) P4/mmm, 55.7 Å³ per formula unit, energy above the lowest 34.0 kJ/mol; a = 3.162 Å, c = 5.573 Å
   Fe (0.500, 0.500, 0.220): 10 Fe at 2.46–3.16 Å, 4 Sn at 2.73 Å
   Fe (0.000, 0.000, 0.000): 12 Fe at 2.55–3.16 Å, 2 Sn at 2.79 Å
   Sn (0.000, 0.000, 0.500): 10 Fe at 2.73–2.79 Å, 4 Sn at 3.16 Å
3) Pm-3m, 55.0 Å³ per formula unit, energy above the lowest 9.5 kJ/mol; a = 3.803 Å
   Fe (0.500, 0.000, 0.000): 4 Sn at 2.69 Å, 8 Fe at 2.69 Å
   Sn (0.500, 0.500, 0.500): 12 Fe at 2.69 Å

* * *

## Fe4H14O13 polymorphs (±5 kcal/mol)

1) P1, 222.1 Å³ per formula unit, relative energy 3.6 kcal/mol
   Fe: 6 O at 1.98–2.09 Å
   H: 1 O at 0.96–1.00 Å
   O: 1 to 2 H at 0.96–1.00 Å, 0 to 2 Fe at 1.98–2.09 Å
2) P1, 242.5 Å³ per formula unit, relative energy 387.8 kcal/mol
   Fe: 5 to 6 O at 1.97–2.36 Å, 0 to 4 H at 1.98–2.11 Å
   H: 0 to 1 Fe at 1.98–2.11 Å, 0 to 1 O at 0.97–1.04 Å
   O: 0 to 1 O at 1.48–1.50 Å, 1 to 2 Fe at 1.97–2.36 Å, 0 to 2 H at 0.97–1.04 Å
3) P1, 219.1 Å³ per formula unit, relative energy 0.0 kcal/mol
   Fe: 6 O at 1.99–2.12 Å
   H: 1 O at 0.96–0.99 Å
   O: 1 to 2 H at 0.96–0.99 Å, 0 to 2 Fe at 1.99–2.12 Å

* * *

## Fe4N polymorphs (±7 meV/atom)

A) Pm-3m, 54.9 Å³ per formula unit, relative energy 0 meV/atom
   Fe: 2 N at 1.90 Å, 12 Fe at 2.69 Å
   Fe: 12 Fe at 2.69 Å
   N: 6 Fe at 1.90 Å

B) R-3m, 52.2 Å³ per formula unit, relative energy 159 meV/atom
   Fe: 12 Fe at 2.51–2.69 Å
   Fe: 3 N at 1.93 Å, 3 Fe at 2.56 Å
   N: 6 Fe at 1.93 Å

* * *

## Fe4OF6 polymorphs (±7 kJ/mol)

A) P4_2/nmc, 126.8 Å³ per formula unit, relative energy 8.1 kJ/mol
   Fe: 5 F at 1.93–2.30 Å, 1 O at 1.98 Å
   O: 4 Fe at 1.98 Å
   F: 2 Fe at 1.93 Å
   F: 4 Fe at 2.12–2.30 Å

B) C2/c, 124.5 Å³ per formula unit, relative energy 0.0 kJ/mol
   Fe: 1 O at 2.05 Å, 6 F at 2.06–2.42 Å
   Fe: 1 O at 1.95 Å, 5 F at 1.97–2.35 Å
   O: 4 Fe at 1.95–2.05 Å
   F: 3 Fe at 1.97–2.11 Å
   F: 4 Fe at 2.11–2.35 Å
   F: 4 Fe at 2.06–2.42 Å
   F: 4 Fe at 2.12–2.24 Å